## Relaxed crystal structure (computed, ±0.03 eV per atom)

### CuHoW2O8
Space group P2/c (No. 13), 24 atoms in the conventional cell
Cell: a = 5.002 Å, b = 5.767 Å, c = 10.817 Å, β = 112.49 °
Ho ×2 at 0.0000 0.2938 0.7500
Cu ×2 at 0.5000 0.7288 0.7500
W ×4 at 0.2355 0.1813 0.4833
O ×4 at 0.2682 0.3754 0.3618
O ×4 at 0.8623 0.9272 0.8835
O ×4 at 0.7950 0.6229 0.3954
O ×4 at 0.3592 0.1149 0.9081
Volume 144.2 Å³ per formula unit, formation energy -29.20 eV per formula unit

* * *

## Relaxed crystal structures (±0.05 eV per atom)

CuHo5W8O32
Space group C2 (No. 5), 92 atoms in the conventional cell
Cell: a = 19.030 Å, b = 5.583 Å, c = 11.442 Å, β = 111.28 °
Ho ×4 at 0.8578 0.6939 0.2946; neighbours 8 O at 2.22–3.12 Å
Ho ×4 at 0.6506 0.8238 0.2080; neighbours 7 O at 2.24–2.35 Å
Ho ×2 at 0.0000 0.2720 0.5000; neighbours 8 O at 2.17–2.73 Å
Cu ×2 at 0.0000 0.6907 0.0000; neighbours 6 O at 2.08–2.43 Å
W ×4 at 0.8147 0.1364 0.4665; neighbours 6 O at 1.76–2.24 Å
W ×4 at 0.6906 0.3729 0.0422; neighbours 6 O at 1.76–2.22 Å
W ×4 at 0.9436 0.8022 0.6649; neighbours 6 O at 1.74–2.14 Å
W ×4 at 0.5578 0.6874 0.8503; neighbours 6 O at 1.75–2.20 Å
O ×4 at 0.8687 0.0907 0.6445; neighbours 2 W at 1.94–2.11 Å, 1 Ho at 2.26 Å
O ×4 at 0.6328 0.4023 0.8641; neighbours 2 W at 1.94–2.11 Å, 1 Ho at 2.22 Å
O ×4 at 0.5111 0.1083 0.6313; neighbours 1 W at 1.82 Å, 2 Ho at 2.37 Å
O ×4 at 0.9807 0.3553 0.8595; neighbours 1 W at 1.78 Å, 1 Ho at 2.34 Å, 1 Cu at 2.41 Å
O ×4 at 0.8752 0.5955 0.6659; neighbours 1 W at 1.74 Å, 1 Ho at 2.27 Å
O ×4 at 0.6165 0.9068 0.8263; neighbours 1 W at 1.75 Å, 1 Ho at 2.28 Å
O ×4 at 0.7716 0.9825 0.3144; neighbours 1 W at 1.85 Å, 2 Ho at 2.35–2.37 Å
O ×4 at 0.7380 0.5375 0.1939; neighbours 1 W at 1.88 Å, 2 Ho at 2.32–2.35 Å
O ×4 at 0.8725 0.3627 0.4290; neighbours 1 W at 1.83 Å, 2 Ho at 2.32–2.36 Å
O ×4 at 0.6367 0.1556 0.0866; neighbours 1 W at 1.78 Å, 1 Ho at 2.27 Å, 1 Cu at 2.43 Å
O ×4 at 0.9034 0.9011 0.4840; neighbours 2 W at 2.01–2.09 Å, 2 Ho at 2.33–2.73 Å
O ×4 at 0.6069 0.6298 0.0245; neighbours 2 W at 1.90–2.10 Å, 1 Ho at 2.24 Å
O ×4 at 0.7468 0.3307 0.4861; neighbours 2 W at 1.76–2.24 Å
O ×4 at 0.7578 0.1842 0.0179; neighbours 2 W at 1.76–2.22 Å
O ×4 at 0.9858 0.8712 0.8335; neighbours 2 W at 1.84–2.20 Å, 1 Cu at 2.08 Å
O ×4 at 0.5206 0.5879 0.6767; neighbours 2 W at 1.93–2.14 Å, 2 Ho at 2.17–3.12 Å
Volume 566.4 Å³ per formula unit, formation energy -125.30 eV per formula unit

Ho4Cu5P7
Space group Cm (No. 8), 32 atoms in the conventional cell
Cell: a = 7.473 Å, b = 7.411 Å, c = 10.178 Å, β = 109.84 °
Ho ×4 at 0.6300 0.7586 0.2347; neighbours 7 P at 2.80–2.93 Å, 5 Cu at 2.96–3.19 Å, 4 Ho at 3.58–3.83 Å
Ho ×2 at 0.1298 0.0000 0.7621; neighbours 7 P at 2.80–2.89 Å, 5 Cu at 3.09–3.18 Å, 4 Ho at 3.62–3.85 Å
Ho ×2 at 0.6172 0.0000 0.7678; neighbours 7 P at 2.80–3.00 Å, 5 Cu at 2.89–3.22 Å, 4 Ho at 3.62–3.85 Å
Cu ×2 at 0.2527 0.0000 0.5010; neighbours 4 P at 2.40–2.43 Å, 4 Cu at 2.63 Å, 4 Ho at 3.09–3.19 Å
Cu ×2 at 0.7506 0.0000 0.4980; neighbours 4 P at 2.39–2.46 Å, 4 Cu at 2.63 Å, 4 Ho at 3.09–3.22 Å
Cu ×4 at 0.5017 0.7502 0.4997; neighbours 4 P at 2.41–2.42 Å, 4 Cu at 2.63 Å, 4 Ho at 3.12–3.16 Å
Cu ×2 at 0.9671 0.0000 0.0037; neighbours 4 P at 2.44–2.88 Å, 4 Ho at 2.89–3.09 Å
P ×4 at 0.3263 0.2546 0.6605; neighbours 4 Cu at 2.39–2.43 Å, 4 Ho at 2.80–2.85 Å
P ×2 at 0.9331 0.0000 0.3378; neighbours 4 Cu at 2.40–2.46 Å, 4 Ho at 2.80–2.83 Å
P ×2 at 0.4235 0.0000 0.3393; neighbours 4 Cu at 2.40–2.43 Å, 4 Ho at 2.80–2.83 Å
P ×2 at 0.4628 0.0000 0.9963; neighbours 2 P at 2.26 Å, 4 Ho at 2.80–2.93 Å
P ×4 at 0.2735 0.7654 0.0021; neighbours 1 P at 2.26 Å, 2 Cu at 2.44–2.88 Å, 4 Ho at 2.89–3.00 Å
Volume 265.1 Å³ per formula unit, formation energy -15.14 eV per formula unit

HoCuP2
Space group P2_1/m (No. 11), 8 atoms in the conventional cell
Cell: a = 3.731 Å, b = 3.681 Å, c = 9.627 Å, β = 91.49 °
Ho ×2 at 0.7303 0.2500 0.7340; neighbours 8 P at 2.81–2.95 Å, 4 Cu at 3.15–3.17 Å, 4 Ho at 3.68–3.73 Å
Cu ×2 at 0.7498 0.7500 0.9996; neighbours 4 P at 2.40–2.42 Å, 4 Cu at 2.62 Å, 4 Ho at 3.15–3.17 Å
P ×2 at 0.1948 0.2500 0.5036; neighbours 2 P at 2.34 Å, 4 Ho at 2.85–2.95 Å
P ×2 at 0.2385 0.7500 0.8397; neighbours 4 Cu at 2.40–2.42 Å, 4 Ho at 2.81 Å
Volume 66.1 Å³ per formula unit, formation energy -4.03 eV per formula unit

Ho2PdCu
Space group Fm-3m (No. 225), 16 atoms in the conventional cell
Cell: a = 6.880 Å
Ho ×8 at 0.2500 0.7500 0.7500; neighbours 4 Pd at 2.98 Å, 4 Cu at 2.98 Å, 6 Ho at 3.44 Å
Cu ×4 at 0.5000 0.5000 0.5000; neighbours 8 Ho at 2.98 Å
Pd ×4 at 0.5000 0.0000 0.5000; neighbours 8 Ho at 2.98 Å
Volume 81.4 Å³ per formula unit, formation energy -2.35 eV per formula unit

PmHoCu2
Space group Fm-3m (No. 225), 16 atoms in the conventional cell
Cell: a = 6.952 Å
Pm ×4 at 0.0000 0.0000 0.0000; neighbours 8 Cu at 3.01 Å, 6 Ho at 3.48 Å, 12 Pm at 4.92 Å
Ho ×4 at 0.5000 0.5000 0.5000; neighbours 8 Cu at 3.01 Å, 6 Pm at 3.48 Å
Cu ×8 at 0.2500 0.2500 0.7500; neighbours 4 Ho at 3.01 Å, 4 Pm at 3.01 Å
Volume 84.0 Å³ per formula unit, formation energy -0.82 eV per formula unit

RbCu3Ho2S5
Space group Cmcm (No. 63), 44 atoms in the conventional cell
Cell: a = 3.937 Å, b = 13.825 Å, c = 16.324 Å
Rb ×4 at 0.0000 0.4337 0.7500; neighbours 9 S at 3.28–4.24 Å
Ho ×8 at 0.5000 0.1913 0.5941; neighbours 6 S at 2.63–2.78 Å
Cu ×8 at 0.5000 0.4165 0.9621; neighbours 4 S at 2.36–2.52 Å
Cu ×4 at 0.0000 0.1518 0.7500; neighbours 4 S at 2.32–2.53 Å
S ×8 at 0.0000 0.3299 0.5694; neighbours 2 Cu at 2.36 Å, 3 Ho at 2.68–2.78 Å, 1 Rb at 3.28 Å
S ×4 at 0.0000 0.2595 0.2500; neighbours 2 Cu at 2.32 Å, 2 Ho at 2.63 Å, 3 Rb at 3.32–4.24 Å
S ×8 at 0.5000 0.4385 0.1151; neighbours 3 Cu at 2.37–2.53 Å, 2 Ho at 2.69 Å, 2 Rb at 3.44 Å
Volume 222.1 Å³ per formula unit, formation energy -16.51 eV per formula unit

Ho2RuCu
Space group Fm-3m (No. 225), 16 atoms in the conventional cell
Cell: a = 6.770 Å
Ho ×8 at 0.7500 0.7500 0.2500; neighbours 4 Ru at 2.93 Å, 4 Cu at 2.93 Å, 18 Ho at 3.38–4.79 Å
Cu ×4 at 0.5000 0.5000 0.5000; neighbours 8 Ho at 2.93 Å, 6 Ru at 3.38 Å
Ru ×4 at 0.0000 0.0000 0.0000; neighbours 8 Ho at 2.93 Å, 6 Cu at 3.38 Å
Volume 77.6 Å³ per formula unit, formation energy -1.40 eV per formula unit

Cu3HoS3
Space group R-3 (No. 148), 42 atoms in the conventional cell
Cell: a = 6.676 Å, c = 18.852 Å
Ho ×6 at 0.6667 0.3333 0.1670; neighbours 6 S at 2.71 Å
Cu ×18 at 0.3336 0.3296 0.2903; neighbours 4 S at 2.33–2.41 Å
S ×18 at 0.3344 0.3329 0.0847; neighbours 4 Cu at 2.33–2.41 Å, 2 Ho at 2.71 Å
Volume 121.3 Å³ per formula unit, formation energy -7.55 eV per formula unit